# Crystal structures (computed, from a machine-learned potential, ±0.7 kcal/mol per atom)

LiNiPO4
Space group P2_1/c (No. 14), 56 atoms in the conventional cell
Cell: a = 5.511 Å, b = 10.570 Å, c = 9.782 Å, β = 91.70 °
Li ×4; neighbours 4 O at 2.01–2.16 Å
Li ×4; neighbours 4 O at 1.93–2.14 Å
Ni ×4; neighbours 5 O at 1.93–2.18 Å
Ni ×4; neighbours 5 O at 2.00–2.05 Å
P ×4; neighbours 4 O at 1.51–1.55 Å
P ×4; neighbours 4 O at 1.53–1.56 Å
O ×4; neighbours 1 P at 1.54 Å, 1 Li at 2.01 Å, 1 Ni at 2.18 Å
O ×4; neighbours 1 P at 1.55 Å, 2 Ni at 1.97–2.05 Å
O ×4; neighbours 1 P at 1.51 Å, 1 Ni at 1.93 Å, 1 Li at 2.14 Å
O ×4; neighbours 1 P at 1.56 Å, 2 Li at 2.03–2.16 Å, 1 Ni at 2.05 Å
O ×4; neighbours 1 P at 1.54 Å, 2 Ni at 2.00–2.05 Å
O ×4; neighbours 1 P at 1.54 Å, 1 Li at 1.93 Å, 1 Ni at 2.05 Å
O ×4; neighbours 1 P at 1.54 Å, 1 Ni at 2.00 Å, 2 Li at 2.13 Å
O ×4; neighbours 1 P at 1.53 Å, 1 Li at 2.01 Å, 1 Ni at 2.04 Å
Volume 71.2 Å³ per formula unit, formation energy −362 kcal/mol

---

LiNiP3O9
Space group Pnma (No. 62), 56 atoms in the conventional cell
Cell: a = 8.951 Å, b = 7.113 Å, c = 11.872 Å
Li ×4; neighbours 3 O at 1.89–1.98 Å
Ni ×4; neighbours 6 O at 1.99–2.12 Å
P ×8; neighbours 4 O at 1.47–1.60 Å
P ×4; neighbours 4 O at 1.46–1.60 Å
O ×8; neighbours 1 P at 1.47 Å, 1 Ni at 2.01 Å
O ×8; neighbours 1 P at 1.49 Å, 1 Li at 1.98 Å, 1 Ni at 2.12 Å
O ×8; neighbours 2 P at 1.60 Å
O ×4; neighbours 2 P at 1.60 Å
O ×4; neighbours 1 P at 1.46 Å, 1 Ni at 1.99 Å
O ×4; neighbours 1 P at 1.49 Å, 1 Li at 1.89 Å, 1 Ni at 2.05 Å
Volume 189.0 Å³ per formula unit, formation energy −745 kcal/mol

---

LiNiPO4
Space group P2_1/c (No. 14), 56 atoms in the conventional cell
Cell: a = 7.167 Å, b = 13.552 Å, c = 6.144 Å, β = 93.24 °
Li ×4; neighbours 4 O at 1.95–2.01 Å
Li ×4; neighbours 4 O at 1.93–1.99 Å
Ni ×4; neighbours 4 O at 1.92–1.95 Å
Ni ×4; neighbours 5 O at 1.98–2.28 Å
P ×4; neighbours 4 O at 1.51–1.57 Å
P ×4; neighbours 4 O at 1.50–1.57 Å
O ×4; neighbours 1 P at 1.51 Å, 2 Li at 1.95 Å
O ×4; neighbours 1 P at 1.57 Å, 2 Ni at 1.93–2.01 Å
O ×4; neighbours 1 P at 1.53 Å, 1 Ni at 1.95 Å, 1 Li at 1.99 Å
O ×4; neighbours 1 P at 1.55 Å, 1 Li at 1.97 Å, 1 Ni at 1.98 Å
O ×4; neighbours 1 P at 1.53 Å, 1 Ni at 1.92 Å, 1 Li at 1.97 Å
O ×4; neighbours 1 P at 1.57 Å, 1 Li at 2.01 Å, 2 Ni at 2.02–2.28 Å
O ×4; neighbours 1 P at 1.57 Å, 2 Ni at 1.95–2.02 Å
O ×4; neighbours 1 P at 1.50 Å, 2 Li at 1.93–1.95 Å
Volume 74.5 Å³ per formula unit, formation energy −358 kcal/mol